# Bond lengths by coordination number (computed)

bond      neighbours  average length, median (Å)  average length, middle 80% (Å)  crystals  example
Cr(II)–I  6           2.92                        2.92–2.94                       5         CsCrI3


# Lowest-energy products of mixtures of solids, 0 K

CsI + AcI3: no products of lower energy found
Sc2O3 + Ba: no products of lower energy found


CsI + 2 PI3 → CsI3 + 2 PI2   -0.16 ± 0.07 eV
2 GaCl3 + 5 Co → 3 CoCl2 + 2 CoGa   -0.25 ± 0.3 eV
Tl2O3 + Ac2O3: no products of lower energy found
Cs2O + Pt: no products of lower energy found
2 CO2 + 2 PbO2 → O2 + 2 PbCO3   -0.16 ± 0.2 eV
3 Rb2O + U → 5 Rb + RbUO3   -5.80 ± 0.2 eV
3 AuF3 + CeF3 → Au3F8 + CeF4   -0.83 ± 0.12 eV
Tl2O + MgO: no products of lower energy found
UCl6 + GdCl3: no products of lower energy found
Yb2O3 + BeO: no products of lower energy found